Crystal structure (calculated, ±0.03 eV per atom)

ZnN2Cl4
Space group P1 (No. 1), 84 atoms in the conventional cell
Cell: a = 6.778 Å, b = 10.488 Å, c = 29.078 Å, α = 88.93 °, β = 89.81 °, γ = 88.31 °
Zn: neighbours 3 to 4 Cl at 2.18–2.63 Å, 0 to 1 N at 2.11–2.15 Å
N: neighbours 0 to 2 Cl at 1.60–1.72 Å, 0 to 1 N at 1.10–1.22 Å, 0 to 1 Zn at 2.11–2.15 Å
Cl: neighbours 0 to 1 N at 1.60–1.72 Å, 0 to 2 Zn at 2.18–2.63 Å, 0 to 1 Cl at 2.02 Å
Volume 172.2 Å³ per formula unit, formation energy -1.55 eV per formula unit